## Relaxed crystal structure (calculated, ±0.03 eV per atom)

### MgY5Mo2O12
Space group P1 (No. 1), 20 atoms in the conventional cell
Cell: a = 5.743 Å, b = 6.646 Å, c = 7.639 Å, α = 105.36 °, β = 93.25 °, γ = 111.79 °
Y ×1 at 0.5388 0.0062 0.5113; neighbours 6 O at 2.21–2.31 Å
Y ×1 at 0.8048 0.6277 0.1791; neighbours 7 O at 2.18–2.57 Å
Y ×1 at 0.1959 0.3380 0.7958; neighbours 8 O at 2.18–3.11 Å
Y ×1 at 0.1868 0.3605 0.3577; neighbours 7 O at 2.25–2.58 Å
Y ×1 at 0.7980 0.6107 0.6693; neighbours 7 O at 2.26–3.19 Å
Mg ×1 at 0.3128 0.6592 0.1395; neighbours 6 O at 1.97–2.52 Å
Mo ×1 at 0.6977 0.0100 0.9966; neighbours 6 O at 1.90–2.17 Å, 1 Mo at 2.44 Å
Mo ×1 at 0.2713 0.0061 0.0035; neighbours 6 O at 2.03–2.18 Å, 1 Mo at 2.44 Å
O ×1 at 0.9927 0.9944 0.1767; neighbours 2 Mo at 2.13–2.17 Å, 2 Y at 2.26–2.28 Å
O ×1 at 0.9662 0.9942 0.8132; neighbours 2 Mo at 2.15–2.18 Å, 2 Y at 2.22–2.28 Å
O ×1 at 0.4766 0.0180 0.7955; neighbours 2 Mo at 1.96–2.03 Å, 2 Y at 2.21–3.11 Å
O ×1 at 0.5069 0.9910 0.2115; neighbours 1 Mg at 1.97 Å, 2 Mo at 2.03–2.08 Å, 1 Y at 2.26 Å
O ×1 at 0.9201 0.3185 0.5683; neighbours 4 Y at 2.23–2.31 Å
O ×1 at 0.6312 0.6904 0.4341; neighbours 4 Y at 2.25–2.58 Å
O ×1 at 0.1623 0.7003 0.3732; neighbours 1 Mg at 2.03 Å, 4 Y at 2.28–3.19 Å
O ×1 at 0.0858 0.6479 0.9295; neighbours 1 Mg at 1.98 Å, 1 Mo at 2.11 Å, 3 Y at 2.37–2.57 Å
O ×1 at 0.3780 0.3677 0.0954; neighbours 1 Mg at 2.05 Å, 1 Mo at 2.15 Å, 3 Y at 2.34–2.39 Å
O ×1 at 0.8951 0.3281 0.1044; neighbours 1 Mo at 1.90 Å, 3 Y at 2.18–3.00 Å, 1 Mg at 2.52 Å
O ×1 at 0.5781 0.6638 0.9218; neighbours 1 Mo at 2.04 Å, 1 Mg at 2.32 Å, 3 Y at 2.36–2.41 Å
O ×1 at 0.4169 0.3064 0.5754; neighbours 4 Y at 2.18–2.30 Å
Volume 257.1 Å³ per formula unit, formation energy −64.60 eV per formula unit


## Relaxed crystal structures (±0.05 eV/atom)

### Mg3In
Space group P-1 (No. 2), 8 atoms in the conventional cell
Cell: a = 5.454 Å, b = 6.065 Å, c = 6.291 Å, α = 106.79 °, β = 90.00 °, γ = 114.09 °
Mg ×2 at 0.7954 0.2429 0.8125; neighbours 3 In at 3.11–3.15 Å, 9 Mg at 3.12–3.29 Å
Mg ×2 at 0.2054 0.7474 0.6868; neighbours 8 Mg at 3.12–3.29 Å, 4 In at 3.12–3.19 Å
Mg ×2 at 0.2909 0.2520 0.0676; neighbours 9 Mg at 3.12–3.29 Å, 3 In at 3.13–3.16 Å
In ×2 at 0.7037 0.7482 0.4299; neighbours 10 Mg at 3.11–3.19 Å, 2 In at 3.29 Å
Volume 90.1 Å³ per formula unit, formation energy -0.062 eV/atom

---

### PbRe3S6
Space group Cc (No. 9), 80 atoms in the conventional cell
Cell: a = 16.114 Å, b = 9.392 Å, c = 11.681 Å, β = 90.08 °
Re ×4 at 0.2938 0.1830 0.8632; neighbours 5 S at 2.40–2.47 Å, 4 Re at 2.59–2.62 Å
Re ×4 at 0.7035 0.1836 0.6327; neighbours 5 S at 2.39–2.44 Å, 4 Re at 2.58–2.63 Å
Re ×4 at 0.1544 0.1464 0.9687; neighbours 5 S at 2.38–2.43 Å, 4 Re at 2.59–2.62 Å
Re ×4 at 0.8420 0.1459 0.5257; neighbours 5 S at 2.39–2.45 Å, 4 Re at 2.58–2.61 Å
Re ×4 at 0.7031 0.9018 0.9183; neighbours 5 S at 2.39–2.44 Å, 4 Re at 2.59–2.63 Å
Re ×4 at 0.2933 0.9022 0.5764; neighbours 5 S at 2.38–2.48 Å, 4 Re at 2.60–2.62 Å
Pb ×4 at 0.3835 0.2633 0.4994; neighbours 7 S at 2.71–3.38 Å
Pb ×4 at 0.5150 0.2539 0.7813; neighbours 8 S at 2.60–3.48 Å
S ×4 at 0.4210 0.1458 0.9735; neighbours 3 Re at 2.41–2.44 Å, 1 Pb at 2.89 Å
S ×4 at 0.5761 0.1453 0.5235; neighbours 3 Re at 2.41–2.44 Å, 2 Pb at 3.31–3.33 Å
S ×4 at 0.0283 0.9805 0.4182; neighbours 1 S at 2.10 Å, 1 Re at 2.43 Å, 2 Pb at 2.97–3.24 Å
S ×4 at 0.9659 0.9926 0.0746; neighbours 1 S at 2.10 Å, 1 Re at 2.45 Å, 2 Pb at 2.79–3.48 Å
S ×4 at 0.3604 0.0968 0.6856; neighbours 2 Re at 2.47 Å, 2 Pb at 2.71–3.10 Å
S ×4 at 0.6506 0.1121 0.8192; neighbours 2 Re at 2.43 Å, 1 Pb at 2.60 Å
S ×4 at 0.1595 0.0749 0.1644; neighbours 3 Re at 2.38–2.41 Å, 1 Pb at 3.14 Å
S ×4 at 0.8360 0.0758 0.3286; neighbours 3 Re at 2.40 Å, 1 Pb at 3.34 Å
S ×4 at 0.7491 0.9499 0.5735; neighbours 3 Re at 2.40–2.44 Å, 1 Pb at 2.92 Å
S ×4 at 0.2445 0.9519 0.9190; neighbours 3 Re at 2.40–2.42 Å, 1 Pb at 3.16 Å
S ×4 at 0.3356 0.2663 0.2173; neighbours 3 Re at 2.38 Å, 1 Pb at 3.38 Å
S ×4 at 0.6623 0.2667 0.2759; neighbours 3 Re at 2.39 Å
Volume 221.0 Å³ per formula unit, formation energy -0.510 eV/atom